Relaxed crystal structures (computed, ±1.2 kcal/mol per atom)

### Cd2P2O7
Space group P-1 (No. 2), 22 atoms in the conventional cell
Cell: a = 6.579 Å, b = 6.610 Å, c = 6.746 Å, α = 84.30 °, β = 64.77 °, γ = 82.21 °
Cd ×2 at 0.1181 0.1614 0.2516; neighbours 6 O at 2.22–2.35 Å
Cd ×2 at 0.2738 0.3613 0.6630; neighbours 6 O at 2.25–2.61 Å
P ×2 at 0.2380 0.6593 0.2443; neighbours 4 O at 1.51–1.59 Å
P ×2 at 0.3625 0.8651 0.8085; neighbours 4 O at 1.50–1.62 Å
O ×2 at 0.2106 0.7430 0.7650; neighbours 1 P at 1.50 Å, 2 Cd at 2.22–2.61 Å
O ×2 at 0.1007 0.5056 0.2147; neighbours 1 P at 1.53 Å, 2 Cd at 2.26–2.31 Å
O ×2 at 0.2583 0.0805 0.8859; neighbours 1 P at 1.53 Å, 2 Cd at 2.25–2.33 Å
O ×2 at 0.3933 0.5668 0.3493; neighbours 1 P at 1.51 Å, 2 Cd at 2.27–2.29 Å
O ×2 at 0.5945 0.2529 0.9878; neighbours 2 P at 1.59–1.62 Å
O ×2 at 0.9284 0.1643 0.6359; neighbours 1 P at 1.52 Å, 2 Cd at 2.23–2.35 Å
O ×2 at 0.3989 0.1375 0.3703; neighbours 1 P at 1.52 Å, 2 Cd at 2.29–2.37 Å
Volume 131.3 Å³ per formula unit, formation energy -570 kcal/mol

---

### MgAl4H12O12
Space group P1 (No. 1), 29 atoms in the conventional cell
Cell: a = 5.119 Å, b = 7.213 Å, c = 7.228 Å, α = 90.39 °, β = 109.81 °, γ = 107.71 °
Mg ×1 at 0.2315 0.7923 0.2201; neighbours 1 H at 1.84 Å, 4 O at 2.00–2.16 Å
Al ×1 at 0.3339 0.8144 0.8219; neighbours 6 O at 1.84–1.99 Å
Al ×1 at 0.6432 0.1891 0.0865; neighbours 5 O at 1.74–1.95 Å
Al ×1 at 0.6917 0.6582 0.6699; neighbours 6 O at 1.85–1.99 Å
Al ×1 at 0.3520 0.2960 0.3712; neighbours 5 O at 1.73–2.18 Å
H ×1 at 0.9892 0.5490 0.9406; neighbours 1 O at 0.99 Å
H ×1 at 0.0825 0.3015 0.0152; neighbours 1 O at 0.98 Å
H ×1 at 0.9454 0.3562 0.4183; neighbours 1 O at 0.96 Å
H ×1 at 0.9752 0.7215 0.4527; neighbours 1 O at 0.99 Å
H ×1 at 0.7113 0.3239 0.7148; neighbours 1 O at 0.98 Å
H ×1 at 0.5713 0.6184 0.3175; neighbours 1 O at 0.98 Å
H ×1 at 0.7297 0.8577 0.1704; neighbours 1 O at 0.99 Å
H ×1 at 0.1370 0.0834 0.8265; neighbours 1 O at 0.96 Å
H ×1 at 0.4289 0.4935 0.8968; neighbours 1 O at 0.96 Å
H ×1 at 0.8695 0.6936 0.2452; neighbours 1 Mg at 1.84 Å
H ×1 at 0.1998 0.9928 0.4771; neighbours 1 O at 0.97 Å
H ×1 at 0.6126 0.9806 0.6199; neighbours 1 O at 0.96 Å
O ×1 at 0.0269 0.6897 0.9231; neighbours 1 H at 0.99 Å, 2 Al at 1.93–1.99 Å, 1 Mg at 2.06 Å
O ×1 at 0.8798 0.3017 0.9570; neighbours 1 H at 0.98 Å, 1 Al at 1.78 Å
O ×1 at 0.9719 0.2598 0.3395; neighbours 1 H at 0.96 Å, 2 Al at 1.82–1.95 Å
O ×1 at 0.0097 0.7624 0.5921; neighbours 1 H at 0.99 Å, 2 Al at 1.84 Å
O ×1 at 0.6452 0.3962 0.6034; neighbours 1 H at 0.98 Å, 2 Al at 1.79–1.87 Å
O ×1 at 0.4328 0.6113 0.3856; neighbours 1 H at 0.98 Å, 2 Al at 1.99–2.18 Å, 1 Mg at 2.05 Å
O ×1 at 0.5771 0.9168 0.1050; neighbours 1 H at 0.99 Å, 2 Al at 1.90–1.99 Å, 1 Mg at 2.16 Å
O ×1 at 0.3258 0.0703 0.8470; neighbours 1 H at 0.96 Å, 2 Al at 1.87–1.90 Å
O ×1 at 0.4206 0.5852 0.8007; neighbours 1 H at 0.96 Å, 2 Al at 1.86–1.88 Å
O ×1 at 0.4422 0.3109 0.1607; neighbours 2 Al at 1.73 Å
O ×1 at 0.3143 0.0367 0.3934; neighbours 1 H at 0.97 Å, 1 Al at 1.84 Å, 1 Mg at 2.00 Å
O ×1 at 0.6377 0.8934 0.7202; neighbours 1 H at 0.96 Å, 2 Al at 1.85–1.88 Å
Volume 237.4 Å³ per formula unit, formation energy -1279 kcal/mol